## Relaxed crystal structures (computed, ±0.03 eV per atom)

Na2Sc6Nb2Si3S9O48
Space group P1 (No. 1), 210 atoms in the conventional cell
Cell: a = 8.742 Å, b = 15.090 Å, c = 22.517 Å, α = 89.88 °, β = 89.98 °, γ = 89.99 °
Na: neighbours 6 O at 2.25–2.97 Å
Sc: neighbours 6 O at 1.87–2.23 Å
Nb: neighbours 6 O at 1.78–2.16 Å
Si: neighbours 4 O at 1.57–1.73 Å
S: neighbours 4 O at 1.44–1.52 Å
O: neighbours 0 to 1 S at 1.44–1.52 Å, 0 to 1 Sc at 1.87–2.23 Å, 0 to 1 Nb at 1.78–2.16 Å, 0 to 1 Si at 1.57–1.73 Å, 0 to 1 Na at 2.25–2.97 Å
Volume 990.1 Å³ per formula unit, formation energy -173.20 eV per formula unit

Na6Sc4Nb4Si7S5O48
Space group P1 (No. 1), 222 atoms in the conventional cell
Cell: a = 8.802 Å, b = 15.350 Å, c = 22.287 Å, α = 90.19 °, β = 90.04 °, γ = 90.02 °
Na: neighbours 4 to 8 O at 2.20–3.04 Å
Sc: neighbours 6 O at 1.88–2.37 Å
Nb: neighbours 6 O at 1.80–2.25 Å
Si: neighbours 4 O at 1.56–1.71 Å
S: neighbours 4 O at 1.44–1.51 Å
O: neighbours 0 to 1 S at 1.44–1.51 Å, 0 to 1 Nb at 1.80–2.25 Å, 0 to 1 Si at 1.56–1.71 Å, 0 to 2 Na at 2.20–3.04 Å, 0 to 1 Sc at 1.88–2.37 Å
Volume 1003.8 Å³ per formula unit, formation energy -197.94 eV per formula unit

Na4Sc3NbSi3S3O24
Space group P1 (No. 1), 114 atoms in the conventional cell
Cell: a = 8.855 Å, b = 8.858 Å, c = 22.514 Å, α = 89.85 °, β = 89.81 °, γ = 60.03 °
Na: neighbours 5 to 8 O at 2.27–3.02 Å
Sc: neighbours 6 O at 1.93–2.38 Å
Nb: neighbours 6 O at 1.83–2.19 Å
Si: neighbours 4 O at 1.56–1.68 Å
S: neighbours 4 O at 1.44–1.50 Å
O: neighbours 0 to 1 Si at 1.56–1.68 Å, 0 to 1 Sc at 1.93–2.38 Å, 0 to 3 Na at 2.27–3.02 Å, 0 to 1 S at 1.44–1.50 Å, 0 to 1 Nb at 1.83–2.19 Å
Volume 509.9 Å³ per formula unit, formation energy -101.71 eV per formula unit

Na14Sc4Nb4Si11SO48
Space group P1 (No. 1), 246 atoms in the conventional cell
Cell: a = 9.032 Å, b = 15.637 Å, c = 21.827 Å, α = 89.87 °, β = 89.89 °, γ = 89.97 °
Na: neighbours 5 to 8 O at 2.30–3.04 Å
Sc: neighbours 6 O at 2.00–2.32 Å
Nb: neighbours 6 O at 1.83–2.27 Å
Si: neighbours 4 O at 1.58–1.68 Å
S: neighbours 4 O at 1.46–1.48 Å
O: neighbours 0 to 1 S at 1.46–1.48 Å, 0 to 1 Sc at 2.00–2.32 Å, 0 to 3 Na at 2.30–3.04 Å, 0 to 1 Si at 1.58–1.68 Å, 0 to 1 Nb at 1.83–2.27 Å
Volume 1027.6 Å³ per formula unit, formation energy -238.65 eV per formula unit

Na10Sc6Nb2Si7S5O48
Space group P1 (No. 1), 234 atoms in the conventional cell
Cell: a = 8.934 Å, b = 15.431 Å, c = 22.204 Å, α = 89.82 °, β = 89.78 °, γ = 89.95 °
Na: neighbours 5 to 9 O at 2.25–3.04 Å
Sc: neighbours 6 O at 1.92–2.36 Å
Nb: neighbours 6 O at 1.83–2.26 Å
Si: neighbours 4 O at 1.57–1.71 Å
S: neighbours 4 O at 1.44–1.50 Å
O: neighbours 0 to 1 Si at 1.57–1.71 Å, 0 to 1 Sc at 1.92–2.36 Å, 0 to 3 Na at 2.25–3.04 Å, 0 to 1 S at 1.44–1.50 Å, 0 to 1 Nb at 1.83–2.26 Å
Volume 1020.4 Å³ per formula unit, formation energy -213.14 eV per formula unit

Na6Sc3NbSi4S2O24
Space group P1 (No. 1), 120 atoms in the conventional cell
Cell: a = 8.978 Å, b = 8.981 Å, c = 21.993 Å, α = 89.59 °, β = 89.53 °, γ = 60.08 °
Na: neighbours 6 to 8 O at 2.26–3.04 Å
Sc: neighbours 6 O at 1.94–2.40 Å
Nb: neighbours 6 O at 1.88–2.30 Å
Si: neighbours 4 O at 1.57–1.70 Å
S: neighbours 4 O at 1.44–1.50 Å
O: neighbours 0 to 1 Si at 1.57–1.70 Å, 0 to 1 Sc at 1.94–2.40 Å, 0 to 3 Na at 2.26–3.04 Å, 0 to 1 S at 1.44–1.50 Å, 0 to 1 Nb at 1.88–2.30 Å
Volume 512.3 Å³ per formula unit, formation energy -111.51 eV per formula unit